## LiNiSnO4 polymorphs (calculated, machine-learned potential, ±1.1 kcal/mol)

1) P2/m, 74.9 Å³ per formula unit, energy above the lowest 11.9 kcal/mol; a = 5.038 Å, b = 2.969 Å, c = 5.243 Å, β = 107.2 °
   Li (0.000, 0.000, 0.000): 6 O at 2.09–2.21 Å
   Ni (0.500, 0.500, 0.000): 6 O at 1.93–2.08 Å
   Sn (0.500, 0.000, 0.500): 6 O at 2.05–2.09 Å
   O (0.300, 0.000, 0.798): 2 Ni at 1.93 Å, 1 Li at 2.09 Å, 1 Sn at 2.09 Å
   O (0.269, 0.500, 0.269): 2 Sn at 2.05 Å, 1 Ni at 2.08 Å, 2 Li at 2.21 Å
2) Imma, 75.6 Å³ per formula unit, energy above the lowest 0.0 kcal/mol; a = 5.684 Å, b = 6.124 Å, c = 8.693 Å
   Li (0.000, 0.250, 0.372): 4 O at 1.89–2.13 Å
   Ni (0.750, 0.750, 0.250): 6 O at 1.91–2.14 Å
   Sn (0.500, 0.000, 0.500): 6 O at 2.04–2.09 Å
   O (0.263, 0.250, 0.504): 1 Li at 1.89 Å, 2 Sn at 2.04 Å, 1 Ni at 2.14 Å
   O (0.500, 0.041, 0.739): 2 Ni at 1.91 Å, 1 Sn at 2.09 Å, 1 Li at 2.13 Å
3) Imma, 74.9 Å³ per formula unit, energy above the lowest 11.6 kcal/mol; a = 5.796 Å, b = 6.104 Å, c = 8.470 Å
   Li (0.500, 0.000, 0.500): 6 O at 2.15–2.19 Å
   Ni (0.250, 0.750, 0.250): 6 O at 1.91–2.09 Å
   Sn (0.000, 0.000, 0.500): 6 O at 2.06–2.08 Å
   O (0.761, 0.250, 0.504): 2 Sn at 2.06 Å, 1 Ni at 2.09 Å, 2 Li at 2.15 Å
   O (0.000, 0.454, 0.744): 2 Ni at 1.91 Å, 1 Sn at 2.08 Å, 1 Li at 2.19 Å


## Crystal structures (±0.03 eV/atom)

Y2Sn2O7
Space group Fd-3m (No. 227), 88 atoms in the conventional cell, origin choice 2
Cell: a = 10.337 Å
Y ×16 at 0.0000 0.5000 0.0000; neighbours 8 O at 2.24–2.48 Å
Sn ×16 at 0.5000 0.5000 0.0000; neighbours 6 O at 2.04 Å
O ×8 at 0.1250 0.6250 0.1250; neighbours 4 Y at 2.24 Å
O ×48 at 0.3750 0.1626 0.8750; neighbours 2 Sn at 2.04 Å, 2 Y at 2.48 Å
Volume 138.1 Å³ per formula unit, formation energy −2.986 eV/atom

ZnY2SnO6
Space group Fm-3m (No. 225), 40 atoms in the conventional cell
Cell: a = 7.842 Å
Y ×8 at 0.7500 0.7500 0.7500; neighbours 12 O at 2.77 Å
Zn ×4 at 0.0000 0.0000 0.5000; neighbours 6 O at 1.96 Å
Sn ×4 at 0.0000 0.0000 0.0000; neighbours 6 O at 1.96 Å
O ×24 at 0.7495 0.0000 0.0000; neighbours 1 Zn at 1.96 Å, 1 Sn at 1.96 Å, 4 Y at 2.77 Å
Volume 120.6 Å³ per formula unit, formation energy −2.485 eV/atom

Yb3SnO
Space group Pm-3m (No. 221), 5 atoms in the conventional cell
Cell: a = 4.810 Å
Yb ×3 at 0.5000 0.0000 0.5000; neighbours 2 O at 2.40 Å, 8 Yb at 3.40 Å, 4 Sn at 3.40 Å
Sn ×1 at 0.0000 0.0000 0.0000; neighbours 12 Yb at 3.40 Å
O ×1 at 0.5000 0.5000 0.5000; neighbours 6 Yb at 2.40 Å
Volume 111.3 Å³ per formula unit, formation energy −1.711 eV/atom


## Lowest-energy products of mixtures of solids, 0 K

SnO2 + Pd: no products of lower energy found
La2Se3 + 2 Hf → Hf2Se + 2 LaSe   -8 ± 6 kcal/mol
SnS2 + BeS: no products of lower energy found
4 Tl2Te + 2 GeTe → Ge + Tl5Te3 + Tl3GeTe3   -8 ± 14 kcal/mol
HgCl2 + CeCl3: no products of lower energy found
P2S5 + RuS2: no products of lower energy found
2 TbF3 + 3 Sm → 2 Tb + 3 SmF2   -35 ± 5 kcal/mol
Sc2O3 + Ta2O5 → 2 ScTaO4   -22 ± 5 kcal/mol
HF + Tc: no products of lower energy found
3 NiI2 + 2 Pm → 3 Ni + 2 PmI3   -217 ± 5 kcal/mol


SnO2 + Tl: no products of lower energy found

3 PdS + 3 Fe = FePd3 + FeS + FeS2
Formation energies (kcal/mol): PdS -20; Fe 0; FePd3 -15; FeS -21; FeS2 -40.
ΔE = 1×(-15) + 1×(-21) + 1×(-40) − 3×(-20) − 3×(0) = -16 ± 7 kcal/mol

BaF2 + XeF2: no products of lower energy found

MgCl2 + HoCl3: no products of lower energy found